# Crystal structures (computed, from a machine-learned potential, ±1.2 kcal/mol per atom)

### SrCa7Mn5Ti3O24
Space group P1 (No. 1), 40 atoms in the conventional cell
Cell: a = 7.518 Å, b = 7.524 Å, c = 7.525 Å, α = 89.63 °, β = 89.79 °, γ = 89.82 °
Sr ×1 at 0.2541 0.7346 0.2424; neighbours 12 O at 2.42–3.14 Å
Ca ×1 at 0.2528 0.7334 0.7300; neighbours 10 O at 2.34–2.97 Å
Ca ×1 at 0.7462 0.7689 0.2667; neighbours 11 O at 2.35–3.14 Å
Ca ×1 at 0.7447 0.7654 0.7664; neighbours 12 O at 2.33–3.06 Å
Ca ×1 at 0.2552 0.2356 0.2301; neighbours 11 O at 2.33–3.12 Å
Ca ×1 at 0.2533 0.2313 0.7352; neighbours 11 O at 2.34–3.14 Å
Ca ×1 at 0.7473 0.2646 0.2714; neighbours 10 O at 2.34–2.97 Å
Ca ×1 at 0.7464 0.2737 0.7622; neighbours 10 O at 2.34–2.94 Å
Ti ×1 at 0.9987 0.0017 0.9983; neighbours 6 O at 1.91–1.95 Å
Ti ×1 at 0.9985 0.0010 0.5021; neighbours 6 O at 1.91–1.95 Å
Ti ×1 at 0.9987 0.5000 0.0000; neighbours 6 O at 1.92–1.96 Å
Mn ×1 at 0.5010 0.0017 0.9977; neighbours 6 O at 1.87–1.94 Å
Mn ×1 at 0.5006 0.0011 0.5017; neighbours 6 O at 1.87–1.93 Å
Mn ×1 at 0.9979 0.4992 0.5013; neighbours 6 O at 1.88–1.94 Å
Mn ×1 at 0.5011 0.4993 0.9995; neighbours 6 O at 1.87–1.93 Å
Mn ×1 at 0.5011 0.4986 0.5015; neighbours 6 O at 1.90–1.92 Å
O ×1 at 0.9678 0.0386 0.2496; neighbours 2 Ti at 1.93 Å, 3 Ca at 2.38–2.63 Å, 1 Sr at 3.14 Å
O ×1 at 0.0346 0.9584 0.7492; neighbours 2 Ti at 1.91–1.92 Å, 3 Ca at 2.36–2.64 Å
O ×1 at 0.5376 0.0345 0.2491; neighbours 2 Mn at 1.93 Å, 3 Ca at 2.35–2.61 Å, 1 Sr at 3.11 Å
O ×1 at 0.4611 0.9636 0.7497; neighbours 2 Mn at 1.91 Å, 3 Ca at 2.34–2.60 Å
O ×1 at 0.0320 0.4568 0.2542; neighbours 1 Mn at 1.90 Å, 1 Ti at 1.95 Å, 2 Ca at 2.37–2.59 Å, 1 Sr at 2.68 Å
O ×1 at 0.9639 0.5401 0.7461; neighbours 1 Mn at 1.89 Å, 1 Ti at 1.95 Å, 3 Ca at 2.37–2.62 Å
O ×1 at 0.4670 0.4605 0.2515; neighbours 2 Mn at 1.92 Å, 3 Ca at 2.33–3.14 Å, 1 Sr at 2.61 Å
O ×1 at 0.5394 0.5340 0.7497; neighbours 2 Mn at 1.91 Å, 4 Ca at 2.33–3.14 Å
O ×1 at 0.9633 0.7495 0.0380; neighbours 2 Ti at 1.92–1.94 Å, 2 Ca at 2.37–2.63 Å, 1 Sr at 2.68 Å
O ×1 at 0.0187 0.7458 0.4655; neighbours 1 Mn at 1.88 Å, 1 Ti at 1.95 Å, 1 Sr at 2.44 Å, 3 Ca at 2.55–3.06 Å
O ×1 at 0.5407 0.7494 0.0328; neighbours 2 Mn at 1.92 Å, 2 Ca at 2.35–2.52 Å, 1 Sr at 2.67 Å
O ×1 at 0.4786 0.7493 0.4719; neighbours 2 Mn at 1.91 Å, 1 Sr at 2.42 Å, 3 Ca at 2.54–2.99 Å
O ×1 at 0.0314 0.2509 0.9577; neighbours 2 Ti at 1.91 Å, 3 Ca at 2.36–2.66 Å
O ×1 at 0.9721 0.2534 0.5430; neighbours 1 Mn at 1.88 Å, 1 Ti at 1.94 Å, 3 Ca at 2.37–2.66 Å
O ×1 at 0.4632 0.2508 0.9627; neighbours 2 Mn at 1.91 Å, 3 Ca at 2.34–2.61 Å
O ×1 at 0.5307 0.2494 0.5390; neighbours 2 Mn at 1.91 Å, 4 Ca at 2.35–3.12 Å
O ×1 at 0.2547 0.9805 0.0322; neighbours 1 Mn at 1.88 Å, 1 Ti at 1.95 Å, 1 Sr at 2.43 Å, 3 Ca at 2.44–2.95 Å
O ×1 at 0.2546 0.0316 0.4702; neighbours 1 Mn at 1.88 Å, 1 Ti at 1.95 Å, 3 Ca at 2.36–2.97 Å, 1 Sr at 2.82 Å
O ×1 at 0.7453 0.0290 0.9566; neighbours 1 Mn at 1.87 Å, 1 Ti at 1.94 Å, 4 Ca at 2.34–3.04 Å
O ×1 at 0.7454 0.9715 0.5292; neighbours 1 Mn at 1.87 Å, 1 Ti at 1.93 Å, 4 Ca at 2.36–2.93 Å
O ×1 at 0.2547 0.5357 0.9704; neighbours 1 Mn at 1.89 Å, 1 Ti at 1.96 Å, 3 Ca at 2.34–2.98 Å, 1 Sr at 2.54 Å
O ×1 at 0.2512 0.4785 0.5420; neighbours 2 Mn at 1.91–1.94 Å, 3 Ca at 2.35–2.98 Å, 1 Sr at 2.96 Å
O ×1 at 0.7454 0.4581 0.0264; neighbours 1 Mn at 1.87 Å, 1 Ti at 1.94 Å, 4 Ca at 2.34–3.02 Å
O ×1 at 0.7493 0.5201 0.4568; neighbours 2 Mn at 1.90 Å, 4 Ca at 2.35–2.98 Å
Volume 425.6 Å³ per formula unit, formation energy -2657 kcal/mol

### MgMo3WTe4Se2S2
Space group P1 (No. 1), 13 atoms in the conventional cell
Cell: a = 3.351 Å, b = 3.351 Å, c = 29.498 Å, α = 90.02 °, β = 93.23 °, γ = 120.00 °
Mg ×1 at 0.6274 0.1387 0.1254; neighbours 2 Te at 3.09–3.13 Å, 6 Mg at 3.35 Å
Te ×1 at 0.7058 0.1762 0.2319; neighbours 3 W at 2.69 Å, 1 Mg at 3.13 Å
Te ×1 at 0.5590 0.1095 0.0203; neighbours 3 Mo at 2.68 Å, 1 Mg at 3.09 Å
Te ×1 at 0.4748 0.0670 0.8935; neighbours 3 Mo at 2.69 Å
Te ×1 at 0.7903 0.2188 0.3590; neighbours 3 W at 2.69 Å
Mo ×1 at 0.1836 0.4217 0.9571; neighbours 6 Te at 2.68 Å, 6 Mo at 3.35 Å
Mo ×1 at 0.8976 0.2717 0.5173; neighbours 6 S at 2.45 Å
Mo ×1 at 0.3661 0.0109 0.7271; neighbours 6 Se at 2.54 Å
W ×1 at 0.0813 0.8641 0.2953; neighbours 6 Te at 2.69 Å, 6 W at 3.35 Å
Se ×1 at 0.9958 0.3255 0.6714; neighbours 3 Mo at 2.54 Å
Se ×1 at 0.0697 0.3629 0.7828; neighbours 3 Mo at 2.54 Å
S ×1 at 0.2648 0.9554 0.5683; neighbours 3 Mo at 2.45 Å
S ×1 at 0.1972 0.9213 0.4664; neighbours 3 Mo at 2.45 Å
Volume 286.3 Å³ per formula unit, formation energy -129 kcal/mol

### Li3V2F12
Space group P2_1/c (No. 14), 68 atoms in the conventional cell
Cell: a = 8.549 Å, b = 8.759 Å, c = 14.493 Å, β = 125.52 °
Li ×4 at 0.9235 0.2989 0.9878; neighbours 5 F at 1.89–2.09 Å
Li ×4 at 0.2155 0.3579 0.3181; neighbours 5 F at 1.83–2.17 Å
Li ×4 at 0.4925 0.0681 0.6213; neighbours 4 F at 1.85–1.89 Å
V ×4 at 0.8815 0.5070 0.1293; neighbours 6 F at 1.79–1.92 Å
V ×4 at 0.3582 0.4541 0.6120; neighbours 6 F at 1.74–1.78 Å
F ×4 at 0.0356 0.6354 0.1206; neighbours 1 V at 1.79 Å, 1 Li at 1.89 Å
F ×4 at 0.2995 0.8848 0.3854; neighbours 1 V at 1.79 Å, 1 Li at 1.88 Å
F ×4 at 0.8723 0.8748 0.9584; neighbours 1 V at 1.75 Å, 1 Li at 2.09 Å
F ×4 at 0.5932 0.5348 0.6856; neighbours 1 V at 1.78 Å, 1 Li at 1.91 Å
F ×4 at 0.0326 0.3418 0.1440; neighbours 1 V at 1.87 Å, 2 Li at 1.92–2.06 Å
F ×4 at 0.2697 0.1710 0.3871; neighbours 1 Li at 1.83 Å, 1 V at 1.85 Å
F ×4 at 0.3498 0.4419 0.4894; neighbours 1 V at 1.74 Å, 1 Li at 2.17 Å
F ×4 at 0.6272 0.9670 0.7603; neighbours 1 V at 1.78 Å, 1 Li at 1.86 Å
F ×4 at 0.4602 0.2686 0.6551; neighbours 1 V at 1.78 Å, 1 Li at 1.89 Å
F ×4 at 0.7380 0.1418 0.9239; neighbours 1 V at 1.78 Å, 1 Li at 1.89 Å
F ×4 at 0.0242 0.5081 0.2824; neighbours 1 V at 1.81 Å, 1 Li at 1.92 Å
F ×4 at 0.2510 0.9817 0.5310; neighbours 2 Li at 1.85–2.09 Å, 1 V at 1.92 Å
Volume 220.8 Å³ per formula unit, formation energy -1139 kcal/mol

### BaCuYMnO5
Space group P4mm (No. 99), 9 atoms in the conventional cell
Cell: a = 3.830 Å, c = 7.694 Å
Ba ×1 at 0.5000 0.5000 0.0144; neighbours 12 O at 2.72–3.24 Å
Y ×1 at 0.5000 0.5000 0.5440; neighbours 8 O at 2.34–2.41 Å
Mn ×1 at 0.0000 0.0000 0.3007; neighbours 5 O at 1.94–1.96 Å
Cu ×1 at 0.0000 0.0000 0.7569; neighbours 5 O at 1.94–2.25 Å
O ×1 at 0.0000 0.0000 0.0488; neighbours 1 Mn at 1.94 Å, 1 Cu at 2.25 Å, 4 Ba at 2.72 Å
O ×2 at 0.5000 0.0000 0.3534; neighbours 2 Mn at 1.96 Å, 2 Y at 2.41 Å, 2 Ba at 3.24 Å
O ×2 at 0.5000 0.0000 0.7197; neighbours 2 Cu at 1.94 Å, 2 Y at 2.34 Å, 2 Ba at 2.97 Å
Volume 112.9 Å³ per formula unit, formation energy -532 kcal/mol
Same arrangement of atoms: BaCuTmFeO5, BaCoYMnO5, BaCoCuYO5, BaCuYVO5

### Mg5H8O9
Space group P-3m1 (No. 164), 22 atoms in the conventional cell
Cell: a = 3.099 Å, c = 21.383 Å
Mg ×1 at 0.0000 0.0000 0.5000; neighbours 6 O at 2.07 Å
Mg ×2 at 0.0000 0.0000 0.2809; neighbours 6 O at 2.07 Å
Mg ×2 at 0.3333 0.6667 0.0562; neighbours 6 O at 2.07–2.16 Å
H ×2 at 0.6667 0.3333 0.5934; neighbours 1 O at 0.96 Å
H ×2 at 0.6667 0.3333 0.1494; neighbours 1 O at 0.96 Å
H ×2 at 0.6667 0.3333 0.3744; neighbours 1 O at 0.96 Å
H ×2 at 0.3333 0.6667 0.1878; neighbours 1 O at 0.96 Å
O ×2 at 0.6667 0.3333 0.5486; neighbours 1 H at 0.96 Å, 3 Mg at 2.07 Å
O ×2 at 0.6667 0.3333 0.1046; neighbours 1 H at 0.96 Å, 3 Mg at 2.07 Å
O ×1 at 0.0000 0.0000 0.0000; neighbours 6 Mg at 2.16 Å
O ×2 at 0.6667 0.3333 0.3296; neighbours 1 H at 0.96 Å, 3 Mg at 2.07 Å
O ×2 at 0.3333 0.6667 0.2325; neighbours 1 H at 0.96 Å, 3 Mg at 2.07 Å
Volume 177.8 Å³ per formula unit, formation energy -1050 kcal/mol

### NiV2O6
Space group C2/c (No. 15), 36 atoms in the conventional cell
Cell: a = 9.858 Å, b = 8.855 Å, c = 5.738 Å, β = 111.23 °
V ×8 at 0.7966 0.4078 0.2604; neighbours 4 O at 1.64–1.77 Å
Ni ×4 at 0.0000 0.0820 0.2500; neighbours 6 O at 2.01–2.10 Å
O ×8 at 0.6128 0.4182 0.1390; neighbours 1 V at 1.69 Å, 2 Ni at 2.06–2.10 Å
O ×8 at 0.8540 0.2324 0.2760; neighbours 1 V at 1.64 Å, 1 Ni at 2.01 Å
O ×8 at 0.8633 0.5117 0.0615; neighbours 2 V at 1.76 Å
Volume 116.7 Å³ per formula unit, formation energy -437 kcal/mol

### PrTa3O9
Space group P2_1 (No. 4), 26 atoms in the conventional cell
Cell: a = 5.381 Å, b = 7.550 Å, c = 8.174 Å, β = 92.37 °
Pr ×2 at 0.0337 0.2481 0.9361; neighbours 9 O at 2.43–3.31 Å
Ta ×2 at 0.4729 0.4898 0.2002; neighbours 6 O at 1.84–2.19 Å
Ta ×2 at 0.4740 0.0038 0.1989; neighbours 6 O at 1.84–2.18 Å
Ta ×2 at 0.0059 0.0176 0.4980; neighbours 6 O at 1.84–2.08 Å
O ×2 at 0.3173 0.9481 0.6210; neighbours 2 Ta at 1.84–1.99 Å
O ×2 at 0.6810 0.0491 0.3786; neighbours 2 Ta at 1.84–1.98 Å
O ×2 at 0.8460 0.0562 0.7128; neighbours 2 Ta at 1.95–2.01 Å, 1 Pr at 2.51 Å
O ×2 at 0.6461 0.7479 0.8389; neighbours 2 Ta at 1.96–1.97 Å, 1 Pr at 2.47 Å
O ×2 at 0.7350 0.0345 0.0319; neighbours 2 Ta at 2.01–2.19 Å, 2 Pr at 2.43–2.50 Å
O ×2 at 0.8470 0.4430 0.7133; neighbours 2 Ta at 1.95–2.01 Å, 1 Pr at 2.52 Å
O ×2 at 0.9080 0.7523 0.5174; neighbours 2 Ta at 1.84–2.08 Å
O ×2 at 0.5594 0.7480 0.1877; neighbours 2 Ta at 1.99–2.01 Å, 2 Pr at 2.45–3.31 Å
O ×2 at 0.2657 0.9616 0.9675; neighbours 2 Ta at 2.02–2.18 Å, 2 Pr at 2.43–2.51 Å
Volume 165.9 Å³ per formula unit, formation energy -988 kcal/mol

### LiCu3
Space group P6_3/mmc (No. 194), 8 atoms in the conventional cell
Cell: a = 5.101 Å, c = 4.221 Å
Li ×2 at 0.3333 0.6667 0.7500; neighbours 12 Cu at 2.55–2.58 Å
Cu ×6 at 0.1657 0.3314 0.2500; neighbours 8 Cu at 2.54–2.57 Å, 4 Li at 2.55–2.58 Å
Volume 47.6 Å³ per formula unit, formation energy 1 kcal/mol
Same arrangement of atoms: RuCu3, Tc3Ru, TbPr3, Na3Ag

* * *

# Crystal structures (±5 kJ/mol per atom)

### CsYMo2O8
Space group P-3m1 (No. 164), 12 atoms in the conventional cell
Cell: a = 5.975 Å, c = 8.048 Å
Cs ×1 at 0.0000 0.0000 0.5000
Y ×1 at 0.0000 0.0000 0.0000
Mo ×2 at 0.3333 0.6667 0.7593
O ×6 at 0.1705 0.8295 0.8297
O ×2 at 0.3333 0.6667 0.5456
Volume 248.8 Å³ per formula unit, formation energy -2954 kJ/mol

### TmMo6S8
Space group R-3 (No. 148), 45 atoms in the conventional cell
Cell: a = 9.000 Å, c = 11.258 Å
Tm ×3 at 0.0000 0.0000 0.0000
Mo ×18 at 0.3537 0.5080 0.0680
S ×6 at 0.3333 0.6667 0.9039
S ×18 at 0.2827 0.9562 0.0834
Volume 263.3 Å³ per formula unit, formation energy -1486 kJ/mol

### MgNiLaFeO6
Space group Pc (No. 7), 20 atoms in the conventional cell
Cell: a = 5.228 Å, b = 5.360 Å, c = 9.080 Å, β = 124.85 °
La ×2 at 0.2434 0.7196 0.2494
Mg ×2 at 0.7754 0.1928 0.2477
Fe ×2 at 0.0016 0.7539 0.5013
Ni ×2 at 0.4995 0.2543 0.4980
O ×2 at 0.3666 0.7357 0.7403
O ×2 at 0.1271 0.5400 0.9429
O ×2 at 0.7598 0.5562 0.5554
O ×2 at 0.6919 0.2067 0.7582
O ×2 at 0.8234 0.0067 0.5533
O ×2 at 0.2111 0.0148 0.9535
Volume 104.4 Å³ per formula unit, formation energy -2110 kJ/mol

### Na5MgReO6
Space group Cm (No. 8), 26 atoms in the conventional cell
Cell: a = 6.041 Å, b = 10.069 Å, c = 5.920 Å, β = 117.67 °
Na ×4 at 0.4922 0.6683 0.4874
Na ×4 at 0.5674 0.2043 0.9709
Na ×2 at 0.4191 0.0000 0.6092
Mg ×2 at 0.4557 0.0000 0.1890
Re ×2 at 0.9719 0.0000 0.9789
O ×2 at 0.7628 0.0000 0.1749
O ×4 at 0.2336 0.8703 0.2418
O ×4 at 0.7803 0.8596 0.7640
O ×2 at 0.2079 0.0000 0.8222
Volume 159.5 Å³ per formula unit, formation energy -2238 kJ/mol

### MgPd3
Space group I4/mmm (No. 139), 8 atoms in the conventional cell
Cell: a = 3.936 Å, c = 7.680 Å
Mg ×2 at 0.5000 0.5000 0.5000
Pd ×2 at 0.0000 0.0000 0.5000
Pd ×4 at 0.5000 0.0000 0.7500
Volume 59.5 Å³ per formula unit, formation energy -182 kJ/mol

### Mn2V3SbP6O24
Space group P1 (No. 1), 36 atoms in the conventional cell
Cell: a = 8.525 Å, b = 8.529 Å, c = 8.550 Å, α = 90.05 °, β = 119.87 °, γ = 119.76 °
Mn ×1 at 0.0119 0.0060 0.0153
Mn ×1 at 0.0004 0.5002 0.5005
V ×1 at 0.7155 0.3575 0.0716
V ×1 at 0.2867 0.1446 0.4297
V ×1 at 0.2811 0.6408 0.9248
Sb ×1 at 0.7128 0.8564 0.5689
P ×1 at 0.4987 0.4563 0.2435
P ×1 at 0.2029 0.7462 0.2473
P ×1 at 0.7899 0.0435 0.2467
P ×1 at 0.2091 0.9578 0.7489
P ×1 at 0.7883 0.2499 0.7462
P ×1 at 0.4982 0.5399 0.7488
O ×1 at 0.1866 0.6833 0.0735
O ×1 at 0.5739 0.8845 0.0753
O ×1 at 0.3841 0.4995 0.0684
O ×1 at 0.3240 0.2668 0.2352
O ×1 at 0.6226 0.6180 0.4303
O ×1 at 0.6820 0.4452 0.2664
O ×1 at 0.1790 0.9131 0.2360
O ×1 at 0.0329 0.5873 0.2711
O ×1 at 0.1789 0.9929 0.5678
O ×1 at 0.8235 0.2379 0.2670
O ×1 at 0.0174 0.9349 0.7605
O ×1 at 0.5694 0.1819 0.5659
O ×1 at 0.4276 0.8106 0.4346
O ×1 at 0.9740 0.0605 0.2395
O ×1 at 0.1714 0.7609 0.7366
O ×1 at 0.8186 0.0105 0.4364
O ×1 at 0.9681 0.4071 0.7304
O ×1 at 0.8219 0.0811 0.7606
O ×1 at 0.3239 0.5618 0.7336
O ×1 at 0.3878 0.3895 0.5690
O ×1 at 0.6779 0.7413 0.7601
O ×1 at 0.6309 0.5136 0.9311
O ×1 at 0.4159 0.1161 0.9299
O ×1 at 0.8124 0.3025 0.9285
Volume 441.8 Å³ per formula unit, formation energy -8522 kJ/mol

### ErBrO
Space group P4/nmm (No. 129), 6 atoms in the conventional cell, origin choice 2
Cell: a = 3.791 Å, c = 8.233 Å
Er ×2 at 0.7500 0.7500 0.1370
Br ×2 at 0.7500 0.7500 0.6683
O ×2 at 0.7500 0.2500 0.0000
Volume 59.2 Å³ per formula unit, formation energy -941 kJ/mol

### SrSn2Br6O5
Space group Cc (No. 9), 56 atoms in the conventional cell
Cell: a = 11.183 Å, b = 15.273 Å, c = 10.761 Å, β = 120.05 °
Sr ×4 at 0.4791 0.3882 0.1784
Sn ×4 at 0.7546 0.9022 0.6348
Sn ×4 at 0.2599 0.0893 0.3790
Br ×4 at 0.5384 0.8629 0.4184
Br ×4 at 0.5107 0.0890 0.5210
Br ×4 at 0.1827 0.1419 0.5462
Br ×4 at 0.4340 0.3057 0.6354
Br ×4 at 0.2445 0.2288 0.2199
Br ×4 at 0.7308 0.8395 0.8368
O ×4 at 0.9499 0.0222 0.9672
O ×4 at 0.5380 0.5660 0.9647
O ×4 at 0.8074 0.9800 0.1566
O ×4 at 0.1602 0.0088 0.7792
O ×4 at 0.4120 0.2585 0.2624
Volume 397.7 Å³ per formula unit, formation energy -1187 kJ/mol